# Relaxed crystal structure (computed, ±0.05 eV/atom)

Tm3P
Space group Pm-3m (No. 221), 4 atoms in the conventional cell
Cell: a = 4.457 Å
Tm ×3 at 0.0000 0.5000 0.5000; neighbours 14 Tm at 3.15–4.46 Å, 4 P at 3.15 Å
P ×1 at 0.0000 0.0000 0.0000; neighbours 12 Tm at 3.15 Å
Volume 88.5 Å³ per formula unit, formation energy -0.378 eV/atom